Crystal structure (computed, ±0.03 eV per atom)

XeF2
Space group I4/mmm (No. 139), 6 atoms in the conventional cell
Cell: a = 4.165 Å, c = 6.956 Å
Xe ×2 at 0.0000 0.0000 0.0000; neighbours 2 F at 2.00 Å
F ×4 at 0.5000 0.5000 0.2124; neighbours 1 Xe at 2.00 Å
Volume 60.3 Å³ per formula unit, formation energy -1.57 eV per formula unit